Relaxed crystal structures (calculated, ±1.2 kcal/mol per atom)

### Mg9CuO10
Space group C2/m (No. 12), 40 atoms in the conventional cell
Cell: a = 12.777 Å, b = 2.977 Å, c = 9.851 Å, β = 101.37 °
Mg ×2 at 0.0000 0.0000 0.5000; neighbours 6 O at 2.08–2.10 Å
Mg ×4 at 0.3991 0.0000 0.6981; neighbours 6 O at 2.06–2.10 Å
Mg ×4 at 0.3005 0.0000 0.3997; neighbours 6 O at 2.06–2.11 Å
Mg ×4 at 0.4027 0.5000 0.2006; neighbours 6 O at 2.04–2.12 Å
Mg ×4 at 0.3018 0.5000 0.8981; neighbours 6 O at 2.04–2.15 Å
Cu ×2 at 0.5000 0.0000 0.0000; neighbours 6 O at 2.02–2.17 Å
O ×4 at 0.0498 0.5000 0.6493; neighbours 6 Mg at 2.06–2.10 Å
O ×4 at 0.4471 0.5000 0.8417; neighbours 4 Mg at 2.04–2.06 Å, 2 Cu at 2.17 Å
O ×4 at 0.3492 0.5000 0.5489; neighbours 6 Mg at 2.07–2.10 Å
O ×4 at 0.3531 0.0000 0.0478; neighbours 1 Cu at 2.02 Å, 5 Mg at 2.11–2.15 Å
O ×4 at 0.2483 0.0000 0.7514; neighbours 6 Mg at 2.08–2.11 Å
Volume 183.7 Å³ per formula unit, formation energy -1326 kcal/mol

### Sr2TiSbO6
Space group Fm-3m (No. 225), 40 atoms in the conventional cell
Cell: a = 8.022 Å
Sr ×8 at 0.7500 0.2500 0.7500; neighbours 12 O at 2.84 Å
Ti ×4 at 0.5000 0.5000 0.5000; neighbours 6 O at 1.96 Å
Sb ×4 at 0.0000 0.0000 0.0000; neighbours 6 O at 2.05 Å
O ×24 at 0.7553 0.0000 0.5000; neighbours 1 Ti at 1.96 Å, 1 Sb at 2.05 Å, 4 Sr at 2.84 Å
Volume 129.1 Å³ per formula unit, formation energy -637 kcal/mol
Same arrangement of atoms: Cs2LiNdI6, Sr2NdUO6, Ba2YOsO6, K2LiGdCl6

### LiBaF3
Space group Pm-3m (No. 221), 5 atoms in the conventional cell
Cell: a = 3.956 Å
Ba ×1 at 0.0000 0.0000 0.0000; neighbours 12 F at 2.80 Å
Li ×1 at 0.5000 0.5000 0.5000; neighbours 6 F at 1.98 Å
F ×3 at 0.0000 0.5000 0.5000; neighbours 2 Li at 1.98 Å, 4 Ba at 2.80 Å
Volume 61.9 Å³ per formula unit, formation energy -439 kcal/mol
Same arrangement of atoms: KPaO3, CsPbBr3, RbVF3, YbTcO3

### Dy2Co3Si5
Space group C2/c (No. 15), 40 atoms in the conventional cell
Cell: a = 10.715 Å, b = 11.379 Å, c = 5.462 Å, β = 118.60 °
Dy ×8 at 0.2329 0.6360 0.2357; neighbours 10 Si at 2.85–3.14 Å, 7 Co at 2.92–3.38 Å, 4 Dy at 3.77–4.13 Å
Co ×8 at 0.9014 0.6391 0.8729; neighbours 5 Si at 2.25–2.36 Å, 5 Dy at 2.92–3.38 Å, 1 Co at 3.00 Å
Co ×4 at 0.0000 0.9968 0.7500; neighbours 6 Si at 2.33–2.63 Å, 2 Co at 2.73 Å, 4 Dy at 3.20–3.30 Å
Si ×4 at 0.0000 0.7718 0.2500; neighbours 3 Co at 2.36–2.63 Å, 2 Si at 2.49 Å, 4 Dy at 2.97–3.08 Å
Si ×4 at 0.0000 0.5112 0.2500; neighbours 4 Co at 2.27–2.32 Å, 4 Dy at 2.90–3.12 Å
Si ×4 at 0.0000 0.2135 0.2500; neighbours 3 Co at 2.25–2.39 Å, 2 Si at 2.48 Å, 4 Dy at 2.96–3.14 Å
Si ×8 at 0.6643 0.4006 0.1667; neighbours 3 Co at 2.28–2.38 Å, 2 Si at 2.48–2.49 Å, 4 Dy at 2.85–3.08 Å
Volume 146.2 Å³ per formula unit, formation energy -175 kcal/mol

### AgMnO2
Space group Cmcm (No. 63), 16 atoms in the conventional cell
Cell: a = 2.892 Å, b = 5.539 Å, c = 12.350 Å
Mn ×4 at 0.5000 0.5000 0.0000; neighbours 6 O at 1.93–2.25 Å
Ag ×4 at 0.0000 0.6309 0.2500; neighbours 2 O at 2.07 Å
O ×8 at 0.0000 0.6386 0.4176; neighbours 3 Mn at 1.93–2.25 Å, 1 Ag at 2.07 Å
Volume 49.5 Å³ per formula unit, formation energy -128 kcal/mol

### CdSm2Se4
Space group I-42d (No. 122), 28 atoms in the conventional cell
Cell: a = 8.624 Å, c = 9.029 Å
Sm ×8 at 0.7500 0.1352 0.3750; neighbours 8 Se at 2.85–3.28 Å
Cd ×4 at 0.0000 0.0000 0.0000; neighbours 4 Se at 2.77 Å
Se ×16 at 0.6927 0.4309 0.1878; neighbours 1 Cd at 2.77 Å, 4 Sm at 2.85–3.28 Å
Volume 167.9 Å³ per formula unit, formation energy -272 kcal/mol
Same arrangement of atoms: CdGd2Se4, MgSm2Se4, MgY2S4, MgDy2S4

### YFe2B2
Space group I4/mmm (No. 139), 10 atoms in the conventional cell
Cell: a = 3.501 Å, c = 9.644 Å
Y ×2 at 0.0000 0.0000 0.0000; neighbours 8 B at 2.76 Å, 8 Fe at 2.98 Å, 4 Y at 3.50 Å
Fe ×4 at 0.5000 0.0000 0.7500; neighbours 4 B at 2.11 Å, 8 Fe at 2.48–3.50 Å, 4 Y at 2.98 Å
B ×4 at 0.0000 0.0000 0.6276; neighbours 4 Fe at 2.11 Å, 4 Y at 2.76 Å
Volume 59.1 Å³ per formula unit, formation energy -44 kcal/mol

### MgNi2S4
Space group R-3m (No. 166), 21 atoms in the conventional cell
Cell: a = 3.583 Å, c = 30.412 Å
Mg ×3 at 0.0000 0.0000 0.0000; neighbours 6 S at 2.58 Å
Ni ×6 at 0.3333 0.6667 0.7631; neighbours 6 S at 2.35–2.49 Å
S ×6 at 0.0000 0.0000 0.7173; neighbours 3 Ni at 2.49 Å, 3 Mg at 2.58 Å
S ×6 at 0.6667 0.3333 0.7995; neighbours 1 S at 2.06 Å, 3 Ni at 2.35 Å
Volume 112.7 Å³ per formula unit, formation energy -116 kcal/mol

Relaxed crystal structures (±0.03 eV per atom)

SrZnF4
Space group I4_1/a (No. 88), 24 atoms in the conventional cell, origin choice 2
Cell: a = 5.424 Å, c = 11.594 Å
Sr ×4 at 0.0000 0.2500 0.6250
Zn ×4 at 0.5000 0.7500 0.6250
F ×16 at 0.2545 0.5867 0.9601
Volume 85.3 Å³ per formula unit, formation energy -20.69 eV per formula unit

---

LiVF4
Space group I4_1md (No. 109), 24 atoms in the conventional cell
Cell: a = 6.538 Å, c = 6.000 Å
Li ×4 at 0.5000 0.0000 0.0061
V ×4 at 0.0000 0.5000 0.9881
F ×8 at 0.5000 0.3053 0.4864
F ×8 at 0.5000 0.6997 0.0164
Volume 64.1 Å³ per formula unit, formation energy -19.12 eV per formula unit